# Relaxed crystal structures (computed, machine-learned potential, ±3 kJ/mol per atom)

Cs2Pd3As4O14
Space group P4/n (No. 85), 92 atoms in the conventional cell, origin choice 2
Cell: a = 16.184 Å, c = 5.921 Å
Cs ×8 at 0.1670 0.5145 0.4735
As ×8 at 0.3317 0.4017 0.9161
As ×8 at 0.9076 0.3215 0.0039
Pd ×2 at 0.7500 0.7500 0.3162
Pd ×2 at 0.7500 0.7500 0.8456
Pd ×4 at 0.7500 0.2500 0.7582
Pd ×4 at 0.0000 0.5000 0.0000
O ×8 at 0.6597 0.6628 0.8639
O ×8 at 0.2144 0.0089 0.0268
O ×8 at 0.3688 0.7826 0.7567
O ×8 at 0.9028 0.4247 0.0069
O ×8 at 0.4217 0.4348 0.8098
O ×8 at 0.2174 0.8709 0.7617
O ×8 at 0.3731 0.2305 0.7033
Volume 387.7 Å³ per formula unit, formation energy -3040 kJ/mol

Cs2As2Se6O
Space group P1 (No. 1), 22 atoms in the conventional cell
Cell: a = 5.520 Å, b = 11.515 Å, c = 11.902 Å, α = 117.57 °, β = 103.28 °, γ = 90.44 °
Cs ×1 at 0.6078 0.4559 0.1515
Cs ×1 at 0.4763 0.0561 0.8568
Cs ×1 at 0.4625 0.5394 0.8447
Cs ×1 at 0.5926 0.9438 0.1410
As ×1 at 0.1948 0.7981 0.3877
As ×1 at 0.8350 0.7101 0.6394
As ×1 at 0.8615 0.2028 0.6169
As ×1 at 0.2264 0.2908 0.3599
Se ×1 at 0.7631 0.8239 0.3875
Se ×1 at 0.3918 0.6773 0.6215
Se ×1 at 0.2919 0.1732 0.6093
Se ×1 at 0.6695 0.3210 0.3776
Se ×1 at 0.2246 0.5925 0.3942
Se ×1 at 0.8536 0.9104 0.6176
Se ×1 at 0.8358 0.4059 0.6049
Se ×1 at 0.2037 0.0901 0.3807
Se ×1 at 0.0735 0.6963 0.1504
Se ×1 at 0.9425 0.8177 0.8672
Se ×1 at 0.9619 0.3117 0.8546
Se ×1 at 0.1183 0.1803 0.1322
O ×1 at 0.6674 0.3130 0.8857
O ×1 at 0.7455 0.6899 0.1187
Volume 323.5 Å³ per formula unit, formation energy -662 kJ/mol

Cs3AsSe4O
Space group P2_1/c (No. 14), 36 atoms in the conventional cell
Cell: a = 10.114 Å, b = 10.145 Å, c = 15.244 Å, β = 129.75 °
Cs ×4 at 0.3387 0.8239 0.2472
Cs ×4 at 0.7583 0.0810 0.0440
Cs ×4 at 0.1437 0.0348 0.4620
As ×4 at 0.7539 0.7776 0.2287
Se ×4 at 0.9779 0.8071 0.2287
Se ×4 at 0.6517 0.9800 0.2303
Se ×4 at 0.5478 0.6389 0.0871
Se ×4 at 0.8589 0.6687 0.4029
O ×4 at 0.0478 0.7544 0.5066
Volume 300.6 Å³ per formula unit, formation energy -895 kJ/mol

CsTiAsO5
Space group Pna2_1 (No. 33), 64 atoms in the conventional cell
Cell: a = 13.417 Å, b = 6.812 Å, c = 10.722 Å
Cs ×4 at 0.1139 0.7157 0.3678
Cs ×4 at 0.3903 0.8066 0.1105
Ti ×4 at 0.1274 0.9960 0.0266
Ti ×4 at 0.2501 0.2319 0.2771
As ×4 at 0.9996 0.1725 0.2834
As ×4 at 0.3215 0.9967 0.5382
O ×4 at 0.0143 0.0181 0.1652
O ×4 at 0.9859 0.0420 0.4164
O ×4 at 0.1039 0.3063 0.3073
O ×4 at 0.8987 0.3169 0.2630
O ×4 at 0.2169 0.0543 0.1670
O ×4 at 0.2828 0.4422 0.4173
O ×4 at 0.3875 0.1983 0.5754
O ×4 at 0.3906 0.7980 0.5040
O ×4 at 0.2446 0.9519 0.6605
O ×4 at 0.2448 0.0473 0.4182
Volume 122.5 Å³ per formula unit, formation energy -1859 kJ/mol

Cs3AsP3Se9
Space group P2_1/c (No. 14), 64 atoms in the conventional cell
Cell: a = 19.511 Å, b = 7.891 Å, c = 13.002 Å, β = 102.07 °
Cs ×4 at 0.4185 0.9697 0.8020
Cs ×4 at 0.2417 0.4712 0.5861
Cs ×4 at 0.9311 0.4791 0.8119
As ×4 at 0.3240 0.4993 0.9419
P ×4 at 0.1406 0.3868 0.8453
P ×4 at 0.8256 0.1254 0.5663
P ×4 at 0.4812 0.3822 0.9550
Se ×4 at 0.0870 0.2406 0.9412
Se ×4 at 0.0865 0.4640 0.6932
Se ×4 at 0.2481 0.2724 0.8435
Se ×4 at 0.9132 0.2669 0.5469
Se ×4 at 0.2472 0.9675 0.5794
Se ×4 at 0.2457 0.7459 0.8427
Se ×4 at 0.4141 0.2382 0.5504
Se ×4 at 0.4186 0.4721 0.8053
Se ×4 at 0.4288 0.7339 0.5587
Volume 489.4 Å³ per formula unit, formation energy -1010 kJ/mol

Cs5AsP4Se12
Space group P4_2/m (No. 84), 44 atoms in the conventional cell
Cell: a = 13.759 Å, c = 7.478 Å
Cs ×2 at 0.5000 0.5000 0.5000
Cs ×4 at 0.8201 0.8402 0.5000
Cs ×4 at 0.8229 0.4686 0.5000
As ×2 at 0.5000 0.0000 0.5000
P ×4 at 0.7028 0.1071 0.5000
P ×4 at 0.6143 0.2447 0.5000
Se ×8 at 0.6513 0.3207 0.2568
Se ×4 at 0.5362 0.8098 0.5000
Se ×4 at 0.8547 0.1344 0.5000
Se ×8 at 0.6477 0.0262 0.2654
Volume 707.8 Å³ per formula unit, formation energy -1608 kJ/mol

# Relaxed crystal structures (±1.2 kcal/mol per atom)

Cs2PdAs2
Space group Cmcm (No. 63), 20 atoms in the conventional cell
Cell: a = 6.930 Å, b = 14.944 Å, c = 6.270 Å
Cs ×4; neighbours 2 Pd at 3.48 Å, 6 As at 3.62–3.71 Å, 9 Cs at 3.90–5.68 Å
Cs ×4; neighbours 6 As at 3.64–3.87 Å, 7 Cs at 3.90–5.68 Å, 4 Pd at 4.03 Å
As ×8; neighbours 1 As at 2.41 Å, 2 Pd at 2.50 Å, 6 Cs at 3.62–3.87 Å
Pd ×4; neighbours 4 As at 2.50 Å, 2 Pd at 3.14 Å, 6 Cs at 3.48–4.03 Å
Volume 162.3 Å³ per formula unit, formation energy −72 kcal/mol

CsRbAs
Space group F-43m (No. 216), 12 atoms in the conventional cell
Cell: a = 8.380 Å
Cs ×4; neighbours 4 As at 3.63 Å, 6 Rb at 4.19 Å, 12 Cs at 5.93 Å
Rb ×4; neighbours 4 As at 3.63 Å, 6 Cs at 4.19 Å
As ×4; neighbours 4 Rb at 3.63 Å, 4 Cs at 3.63 Å
Volume 147.1 Å³ per formula unit, formation energy −14 kcal/mol

CsRu2As2
Space group I4/mmm (No. 139), 10 atoms in the conventional cell
Cell: a = 3.984 Å, c = 14.688 Å
Cs ×2; neighbours 8 As at 3.62 Å, 8 Cs at 3.98–5.63 Å, 8 Ru at 4.18 Å
As ×4; neighbours 4 Ru at 2.43 Å, 4 Cs at 3.62 Å
Ru ×4; neighbours 4 As at 2.43 Å, 4 Ru at 2.82 Å, 4 Cs at 4.18 Å
Volume 116.5 Å³ per formula unit, formation energy −47 kcal/mol

Cs3AsSe4
Space group Pnma (No. 62), 32 atoms in the conventional cell
Cell: a = 9.940 Å, b = 11.820 Å, c = 10.082 Å
Cs ×8; neighbours 8 Se at 3.54–4.51 Å
Cs ×4; neighbours 9 Se at 3.48–4.56 Å
As ×4; neighbours 4 Se at 2.31–2.32 Å
Se ×4; neighbours 1 As at 2.31 Å, 5 Cs at 3.48–3.56 Å
Se ×4; neighbours 1 As at 2.32 Å, 6 Cs at 3.60–3.72 Å
Se ×8; neighbours 1 As at 2.31 Å, 7 Cs at 3.64–4.56 Å
Volume 296.1 Å³ per formula unit, formation energy −191 kcal/mol